# Reactions of solids, 0 K (calculated, from a machine-learned potential)

2 YBr3 + Nd2O3 = Y2O3 + 2 NdBr3   -32 ± 5 kcal/mol
3 BaTe + 2 GdBr3 = 3 BaBr2 + Gd2Te3   -47 ± 10 kcal/mol
AlI3 + NdF3 = AlF3 + NdI3   -26 ± 1.3 kcal/mol

---

3 CdS + 2 GaI3 -> 3 CdI2 + Ga2S3   -1.26 ± 0.3 eV
3 MgTe + 2 GaBr3 -> 3 MgBr2 + Ga2Te3   -3.77 ± 0.4 eV

---

3 Cs2Se + 2 GaCl3 ⟶ 6 CsCl + Ga2Se3   -8.87 ± 0.5 eV
2 Li2O + ZrBr4 ⟶ 4 LiBr + ZrO2   -6.01 ± 0.18 eV
K2O + ZnSe ⟶ K2Se + ZnO   -2.02 ± 0.15 eV
2 RbCl + BeTe ⟶ Rb2Te + BeCl2   1.45 ± 0.18 eV